## Crystal structures (calculated, ±0.03 eV/atom)

Tb11O20
Space group P-1 (No. 2), 31 atoms in the conventional cell
Cell: a = 6.467 Å, b = 6.488 Å, c = 9.800 Å, α = 95.89 °, β = 90.07 °, γ = 99.89 °
Tb ×2 at 0.1221 0.5549 0.1715; neighbours 7 O at 2.20–2.31 Å
Tb ×2 at 0.8220 0.8958 0.6355; neighbours 8 O at 2.26–2.51 Å
Tb ×2 at 0.7281 0.3599 0.4774; neighbours 7 O at 2.21–2.43 Å
Tb ×2 at 0.3563 0.1389 0.7232; neighbours 7 O at 2.17–2.31 Å
Tb ×2 at 0.4755 0.7363 0.9195; neighbours 7 O at 2.15–2.34 Å
Tb ×1 at 0.0000 0.0000 0.0000; neighbours 8 O at 2.24–2.62 Å
O ×2 at 0.5242 0.4098 0.8721; neighbours 4 Tb at 2.20–2.34 Å
O ×2 at 0.8548 0.3526 0.0444; neighbours 4 Tb at 2.15–2.62 Å
O ×2 at 0.5461 0.1892 0.2956; neighbours 4 Tb at 2.22–2.46 Å
O ×2 at 0.0408 0.4362 0.3699; neighbours 4 Tb at 2.20–2.46 Å
O ×2 at 0.6541 0.9675 0.0706; neighbours 4 Tb at 2.17–2.32 Å
O ×2 at 0.8427 0.0582 0.4347; neighbours 4 Tb at 2.17–2.32 Å
O ×2 at 0.7988 0.7713 0.8475; neighbours 4 Tb at 2.19–2.30 Å
O ×2 at 0.3142 0.7999 0.3323; neighbours 4 Tb at 2.18–2.31 Å
O ×2 at 0.9593 0.8308 0.2006; neighbours 4 Tb at 2.21–2.51 Å
O ×2 at 0.6355 0.6669 0.4546; neighbours 4 Tb at 2.21–2.43 Å
Volume 402.9 Å³ per formula unit, formation energy -3.566 eV/atom

---

Tb2O3
Space group Ia-3 (No. 206), 80 atoms in the conventional cell
Cell: a = 10.666 Å
Tb ×24 at 0.0000 0.7500 0.0308; neighbours 6 O at 2.26–2.35 Å
Tb ×8 at 0.2500 0.7500 0.7500; neighbours 6 O at 2.30 Å
O ×48 at 0.6206 0.1095 0.1507; neighbours 4 Tb at 2.26–2.35 Å
Volume 75.8 Å³ per formula unit, formation energy -3.855 eV/atom

---

Tb6O11
Space group P-1 (No. 2), 68 atoms in the conventional cell
Cell: a = 6.476 Å, b = 11.781 Å, c = 12.363 Å, α = 73.42 °, β = 79.80 °, γ = 79.59 °
Tb ×2 at 0.7286 0.0830 0.4726; neighbours 8 O at 2.22–2.63 Å
Tb ×2 at 0.1839 0.2440 0.4607; neighbours 7 O at 2.17–2.32 Å
Tb ×2 at 0.6658 0.4116 0.3961; neighbours 8 O at 2.20–2.76 Å
Tb ×2 at 0.1158 0.5689 0.3494; neighbours 8 O at 2.18–2.83 Å
Tb ×2 at 0.5550 0.7294 0.3188; neighbours 7 O at 2.18–2.24 Å
Tb ×2 at 0.0564 0.9164 0.2755; neighbours 7 O at 2.13–2.40 Å
Tb ×2 at 0.2162 0.0861 0.9983; neighbours 7 O at 2.24–2.46 Å
Tb ×2 at 0.6816 0.2433 0.9344; neighbours 8 O at 2.23–2.65 Å
Tb ×2 at 0.1395 0.4129 0.8975; neighbours 8 O at 2.29–2.41 Å
Tb ×2 at 0.6064 0.5671 0.8616; neighbours 7 O at 2.16–2.24 Å
Tb ×2 at 0.1035 0.7439 0.8152; neighbours 7 O at 2.16–2.39 Å
Tb ×2 at 0.5174 0.9186 0.7686; neighbours 6 O at 2.12–2.22 Å
O ×2 at 0.5660 0.0647 0.0600; neighbours 4 Tb at 2.15–2.46 Å
O ×2 at 0.0139 0.0846 0.5491; neighbours 4 Tb at 2.13–2.39 Å
O ×2 at 0.6937 0.4223 0.2090; neighbours 4 Tb at 2.22–2.34 Å
O ×2 at 0.4301 0.7465 0.8518; neighbours 4 Tb at 2.12–2.65 Å
O ×2 at 0.0878 0.7543 0.6393; neighbours 4 Tb at 2.16–2.39 Å
O ×2 at 0.8263 0.4125 0.8356; neighbours 4 Tb at 2.16–2.29 Å
O ×2 at 0.8281 0.8927 0.8163; neighbours 4 Tb at 2.14–2.40 Å
O ×2 at 0.6044 0.9051 0.5903; neighbours 4 Tb at 2.20–2.39 Å
O ×2 at 0.6163 0.0883 0.6861; neighbours 4 Tb at 2.13–2.63 Å
O ×2 at 0.9126 0.5959 0.9029; neighbours 4 Tb at 2.23–2.41 Å
O ×2 at 0.7526 0.2561 0.7403; neighbours 4 Tb at 2.20–2.33 Å
O ×2 at 0.4190 0.5660 0.4095; neighbours 4 Tb at 2.18–2.45 Å
O ×2 at 0.9480 0.0756 0.8984; neighbours 4 Tb at 2.13–2.46 Å
O ×2 at 0.3640 0.2359 0.8694; neighbours 4 Tb at 2.23–2.39 Å
O ×2 at 0.1607 0.2166 0.6481; neighbours 4 Tb at 2.19–2.83 Å
O ×2 at 0.0362 0.5974 0.5231; neighbours 4 Tb at 2.17–2.38 Å
O ×2 at 0.8049 0.5791 0.2992; neighbours 4 Tb at 2.18–2.37 Å
O ×2 at 0.5419 0.5874 0.0388; neighbours 4 Tb at 2.16–2.33 Å
O ×2 at 0.2132 0.9347 0.7185; neighbours 4 Tb at 2.13–2.39 Å
O ×2 at 0.5099 0.2580 0.5007; neighbours 4 Tb at 2.20–2.36 Å
O ×2 at 0.9679 0.2450 0.0107; neighbours 4 Tb at 2.16–2.40 Å
O ×2 at 0.7016 0.6071 0.6780; neighbours 4 Tb at 2.18–2.76 Å
Volume 220.3 Å³ per formula unit, formation energy -3.535 eV/atom